MgCo2Ni4O8 polymorphs (calculated, ±7 meV/atom)

1) C2, 169.7 Å³ per formula unit, relative energy 305 meV/atom
   Mg: 4 O at 1.96 Å
   Co: 4 O at 1.95–2.12 Å
   Ni: 5 O at 1.86–2.09 Å
   O: 2 to 3 Ni at 1.86–2.09 Å, 1 Co at 1.95–2.12 Å, 0 to 1 Mg at 1.96 Å
2) C2, 146.6 Å³ per formula unit, relative energy 0 meV/atom
   Mg: 6 O at 2.04–2.11 Å
   Co: 4 O at 1.76–2.03 Å
   Ni: 6 O at 1.93–2.16 Å
   O: 1 Co at 1.76–2.03 Å, 3 Ni at 1.93–2.16 Å, 0 to 1 Mg at 2.04–2.11 Å
3) Imm2, 153.7 Å³ per formula unit, relative energy 64 meV/atom
   Mg: 4 O at 1.88–1.97 Å
   Co: 4 O at 1.81–1.99 Å
   Ni: 5 to 6 O at 1.95–2.13 Å
   O: 1 Co at 1.81–1.99 Å, 0 to 1 Mg at 1.88–1.97 Å, 2 to 3 Ni at 1.95–2.13 Å

* * *

NiCu polymorphs

a) R-3m, 22.1 Å³ per formula unit, energy above the lowest 0 meV/atom
   Cu: 6 Cu at 2.49 Å, 6 Ni at 2.51 Å
   Ni: 6 Ni at 2.49 Å, 6 Cu at 2.51 Å
b) Cmmm, 22.2 Å³ per formula unit, energy above the lowest 44 meV/atom
   Cu: 6 Cu at 2.44–2.61 Å, 8 Ni at 2.45–2.92 Å
   Ni: 6 Ni at 2.44–2.61 Å, 8 Cu at 2.45–2.92 Å
c) P-6m2, 22.1 Å³ per formula unit, energy above the lowest 13 meV/atom
   Cu: 6 Cu at 2.49 Å, 6 Ni at 2.52 Å
   Ni: 6 Ni at 2.49 Å, 6 Cu at 2.52 Å